## Reactions of P2O5 with oxides of the alkaline earth metals (computed, machine-learned potential, ±5 kcal/mol)

| element | reaction | energy per formula unit of product (kcal/mol) |
| --- | --- | --- |
| Mg | 3 MgO + P2O5 -> Mg3P2O8 | -104 |
| Ca | 3 CaO + P2O5 -> Ca3P2O8 | -159 |
| Sr | 3 SrO + P2O5 -> Sr3P2O8 | -199 |
| Ba | 3 BaO + P2O5 -> Ba3P2O8 | -224 |

* * *

## Reactions of P2O5 with oxides of the alkaline earth metals (±3 kcal/mol)

- Be: reaction BeO + P2O5 → BeP2O6, energy per formula unit of product -40 kcal/mol
- Mg: reaction MgO + P2O5 → MgP2O6, energy per formula unit of product -60 kcal/mol
- Ca: reaction CaO + P2O5 → CaP2O6, energy per formula unit of product -76 kcal/mol
- Sr: reaction SrO + P2O5 → SrP2O6, energy per formula unit of product -90 kcal/mol
- Ba: reaction BaO + P2O5 → BaP2O6, energy per formula unit of product -100 kcal/mol

* * *

## Reactions of P2O5 with oxides of group 12

Zn: reaction ZnO + P2O5 → ZnP2O6; reaction energy per formula unit formed -46 kcal/mol; change in volume -2.1 %. Cd: reaction CdO + P2O5 → CdP2O6; reaction energy per formula unit formed -52 kcal/mol; change in volume 8.3 %. Hg: reaction HgO + P2O5 → HgP2O6; reaction energy per formula unit formed -35 kcal/mol; change in volume 5.8 %.

* * *

## Reactions of P2O5 with oxides of the 3d metals (±6 kcal/mol)

| element | reaction | energy per formula unit of product (kcal/mol) |
| --- | --- | --- |
| Mn | MnO + 2 P2O5 → MnP4O11 | -60 |
| Co | CoO + 2 P2O5 → CoP4O11 | -52 |
| Ni | NiO + 2 P2O5 → NiP4O11 | -48 |
| Cu | CuO + 2 P2O5 → CuP4O11 | -40 |
| Zn | ZnO + 2 P2O5 → ZnP4O11 | -47 |